Mixtures of solids and their lowest-energy products at 0 K (computed, machine-learned potential)

FeF2 + Zn = Fe + ZnF2   -0.61 ± 0.08 eV
PmBr3 + OsBr4: no products of lower energy found
AlN + ScN: no products of lower energy found
OsCl4 + NiCl2: no products of lower energy found
2 TmI3 + 3 Ca = 2 Tm + 3 CaI2   -4.85 ± 0.2 eV
3 FeS + 2 Al = 3 Fe + Al2S3   -3.83 ± 0.3 eV
PbF2 + BiF3: no products of lower energy found
PF5 + KF = KPF6   -1.57 ± 0.06 eV

---

TcI4 + AlI3: no products of lower energy found

PdCl2 + RhCl3: no products of lower energy found

3 CuSe + 2 Dy → 3 Cu + Dy2Se3
Formation energies (kcal/mol): CuSe -10; Dy 0; Cu 0; Dy2Se3 -250.
ΔE = 3×(0) + 1×(-250) − 3×(-10) − 2×(0) = -220 ± 7 kcal/mol

In2S3 + 3 Sm2S3 → 2 Sm3InS6
Formation energies (kcal/mol): In2S3 -85.5; Sm2S3 -275.4; Sm3InS6 -459.3.
ΔE = 2×(-459.3) − 1×(-85.5) − 3×(-275.4) ≈ -7 ± 11 kcal/mol

Tl2O3 + 2 In → 2 Tl + In2O3
Formation energies (kcal/mol): Tl2O3 -98; In 0; Tl 0; In2O3 -222.
ΔE = 2×(0) + 1×(-222) − 1×(-98) − 2×(0) = -124 ± 3 kcal/mol

ReCl4 + NdCl3: no products of lower energy found

---

BaCl2 + Rh: no products of lower energy found
MnTe + EuTe: no products of lower energy found